Polymorphs of PdN2Cl2 (computed, machine-learned potential, ±7 meV/atom)

A) C2/m, 80.6 Å³ per formula unit, relative energy 0 meV/atom
   Pd: 4 N at 2.01 Å
   N: 1 Cl at 1.63 Å, 2 Pd at 2.01 Å
   Cl: 1 N at 1.63 Å
B) C2/m, 86.7 Å³ per formula unit, relative energy 3 meV/atom
   Pd: 4 N at 1.99 Å
   N: 1 Cl at 1.65 Å, 2 Pd at 1.99 Å
   Cl: 1 N at 1.65 Å

---

Polymorphs of PdPt3F6 (±1.5 kcal/mol)

a) P-1, 142.8 Å³ per formula unit, relative energy 4.3 kcal/mol
   Pd: 4 F at 2.10 Å
   Pt: 4 F at 1.94–1.98 Å
   Pt: 2 F at 1.96 Å
   Pt: 2 F at 1.99 Å
   F: 2 Pt at 1.98–1.99 Å
   F: 1 Pt at 1.94 Å, 1 Pd at 2.11 Å
   F: 1 Pt at 1.96 Å, 1 Pd at 2.10 Å

b) P-1, 156.2 Å³ per formula unit, relative energy 0.0 kcal/mol
   Pd: 4 F at 1.98 Å
   Pt: 3 F at 1.97–2.17 Å, 2 Pt at 2.49–2.55 Å
   Pt: 2 F at 1.98 Å, 2 Pt at 2.55 Å
   F: 1 Pd at 1.98 Å, 1 Pt at 1.98 Å
   F: 2 Pt at 1.97–2.17 Å
   F: 1 Pt at 1.97 Å, 1 Pd at 1.99 Å